Crystal structures of Cr2FeNO8 (computed, ±8 kJ/mol)

1) P2_1, 165.2 Å³ per formula unit, energy above the lowest 3.1 kJ/mol; a = 5.396 Å, b = 14.972 Å, c = 8.181 Å, β = 90.0 °
   Cr: 4 O at 1.57–1.75 Å
   Fe: 6 O at 1.80–2.07 Å
   O: 1 Cr at 1.57–1.75 Å, 0 to 1 Fe at 1.80–2.07 Å
2) P2_1/c, 165.9 Å³ per formula unit, energy above the lowest 5.7 kJ/mol; a = 5.479 Å, b = 14.954 Å, c = 9.683 Å, β = 123.2 °
   Cr: 4 O at 1.57–1.74 Å
   Fe: 6 O at 1.81–2.14 Å
   O: 1 Cr at 1.57–1.74 Å, 0 to 1 Fe at 1.81–2.14 Å
3) P2_1/c, 165.2 Å³ per formula unit, energy above the lowest 0.0 kJ/mol; a = 5.338 Å, b = 8.692 Å, c = 14.243 Å, β = 90.9 °
   Cr: 4 O at 1.57–1.74 Å
   Fe: 6 O at 1.80–2.12 Å
   O: 1 Cr at 1.57–1.74 Å, 0 to 1 Fe at 1.80–2.12 Å

---

Crystal structures of Cr2FeO4 (±7 meV/atom)

A) I4_1/amd, 72.9 Å³ per formula unit, relative energy 0 meV/atom; a = 5.915 Å, c = 8.332 Å; origin choice 2
   Cr (0.250, 0.750, 0.750): 6 O at 1.99 Å
   Fe (0.500, 0.750, 0.375): 4 O at 1.99 Å
   O (0.500, 0.475, 0.238): 1 Fe at 1.99 Å, 3 Cr at 1.99 Å
B) Pnma, 71.0 Å³ per formula unit, relative energy 71 meV/atom; a = 9.094 Å, b = 2.949 Å, c = 10.582 Å
   Cr (0.050, 0.750, 0.117): 6 O at 1.97–2.00 Å
   Cr (0.092, 0.750, 0.596): 6 O at 1.98–2.05 Å
   Fe (0.754, 0.750, 0.670): 3 O at 1.91–1.92 Å
   O (0.808, 0.750, 0.846): 1 Fe at 1.92 Å, 3 Cr at 2.00–2.05 Å
   O (0.888, 0.750, 0.530): 1 Fe at 1.92 Å, 3 Cr at 1.99 Å
   O (0.947, 0.750, 0.284): 3 Cr at 1.98 Å
   O (0.583, 0.750, 0.567): 1 Fe at 1.91 Å, 3 Cr at 1.97 Å
C) Cmcm, 65.8 Å³ per formula unit, relative energy 104 meV/atom; a = 2.861 Å, b = 9.468 Å, c = 9.708 Å
   Cr (0.500, 0.368, 0.429): 6 O at 1.95–2.02 Å
   Fe (0.500, 0.117, 0.250): 6 O at 2.05–2.23 Å
   O (0.500, 0.000, 0.500): 4 Cr at 2.02 Å
   O (0.500, 0.461, 0.250): 2 Cr at 1.95 Å, 2 Fe at 2.05 Å
   O (0.500, 0.270, 0.888): 3 Cr at 1.98–2.01 Å, 2 Fe at 2.23 Å

---

Crystal structures of Cr2FeSeS3 (±5 kJ/mol)

1) Imm2, 128.5 Å³ per formula unit, energy above the lowest 0.0 kJ/mol
   Cr: 5 S at 2.41 Å, 1 Se at 2.50 Å
   Cr: 4 S at 2.40 Å, 2 Se at 2.50 Å
   Fe: 2 S at 2.30 Å, 2 Se at 2.42 Å
   Fe: 4 S at 2.35 Å
   Se: 1 Fe at 2.42 Å, 3 Cr at 2.50 Å
   S: 1 Fe at 2.30 Å, 3 Cr at 2.41 Å
   S: 1 Fe at 2.35 Å, 3 Cr at 2.40 Å
   S: 1 Fe at 2.36 Å, 3 Cr at 2.40 Å

2) Cm, 121.3 Å³ per formula unit, energy above the lowest 12.5 kJ/mol
   Cr: 5 S at 2.36–2.47 Å, 1 Se at 2.51 Å
   Cr: 4 S at 2.36–2.44 Å, 2 Se at 2.55 Å
   Fe: 4 S at 2.42–2.51 Å, 2 Se at 2.61 Å
   Se: 3 Cr at 2.51–2.55 Å, 2 Fe at 2.61 Å
   S: 3 Cr at 2.44–2.47 Å, 2 Fe at 2.51 Å
   S: 3 Cr at 2.36–2.39 Å, 1 Fe at 2.44 Å
   S: 3 Cr at 2.36–2.39 Å, 1 Fe at 2.42 Å